Relaxed crystal structures (calculated, ±0.07 eV/atom)

Sr6Pt11Sn12
Space group Ibam (No. 72), 116 atoms in the conventional cell
Cell: a = 6.554 Å, b = 20.401 Å, c = 19.669 Å
Sr ×8 at 0.2293 0.6217 0.5000; neighbours 9 Pt at 3.24–3.98 Å, 9 Sn at 3.39–3.74 Å, 4 Sr at 4.59–4.61 Å
Sr ×16 at 0.7684 0.1232 0.3361; neighbours 8 Pt at 3.16–3.94 Å, 9 Sn at 3.41–3.75 Å, 3 Sr at 4.55–4.61 Å
Sn ×16 at 0.4834 0.7509 0.4168; neighbours 4 Pt at 2.68–2.71 Å, 4 Sn at 3.27 Å, 4 Sr at 3.44–3.52 Å
Sn ×8 at 0.2011 0.9468 0.5000; neighbours 5 Pt at 2.66–2.68 Å, 5 Sr at 3.39–3.73 Å, 1 Sn at 3.42 Å
Sn ×8 at 0.0000 0.2481 0.2500; neighbours 4 Pt at 2.66–2.71 Å, 4 Sn at 3.28 Å, 4 Sr at 3.41–3.58 Å
Sn ×16 at 0.2961 0.9461 0.8235; neighbours 4 Pt at 2.63–2.67 Å, 5 Sr at 3.41–3.75 Å, 1 Sn at 3.46 Å
Pt ×8 at 0.2308 0.8167 0.5000; neighbours 5 Sn at 2.66–2.69 Å, 5 Sr at 3.45–3.98 Å
Pt ×8 at 0.0000 0.0000 0.8949; neighbours 4 Sn at 2.63–2.68 Å, 3 Pt at 2.85–3.34 Å, 4 Sr at 3.16–3.69 Å
Pt ×8 at 0.5000 0.0000 0.4267; neighbours 4 Sn at 2.66 Å, 3 Pt at 2.88–3.34 Å, 4 Sr at 3.24–3.55 Å
Pt ×4 at 0.0000 0.0000 0.2500; neighbours 4 Sn at 2.66 Å, 2 Pt at 2.85 Å, 4 Sr at 3.39 Å
Pt ×16 at 0.7605 0.3165 0.3330; neighbours 5 Sn at 2.66–2.71 Å, 5 Sr at 3.45–3.94 Å
Volume 657.5 Å³ per formula unit, formation energy -0.809 eV/atom

TbPt2Sn
Space group C2/m (No. 12), 16 atoms in the conventional cell
Cell: a = 9.053 Å, b = 4.629 Å, c = 7.969 Å, β = 105.15 °
Tb ×2 at 0.5000 0.5000 0.5000; neighbours 10 Pt at 2.84–3.96 Å, 6 Sn at 3.25–3.55 Å, 4 Tb at 3.98–4.63 Å
Tb ×2 at 0.0000 0.0000 0.0000; neighbours 8 Pt at 2.88–3.47 Å, 6 Sn at 3.13–4.14 Å, 4 Tb at 3.98–4.63 Å
Sn ×4 at 0.8474 0.5000 0.7491; neighbours 7 Pt at 2.69–3.36 Å, 6 Tb at 3.13–4.14 Å
Pt ×4 at 0.8459 0.5000 0.0886; neighbours 3 Pt at 2.67–3.01 Å, 4 Sn at 2.71–3.36 Å, 5 Tb at 2.88–3.96 Å
Pt ×4 at 0.7234 0.0000 0.6054; neighbours 3 Pt at 2.67–2.97 Å, 3 Sn at 2.69–2.73 Å, 4 Tb at 2.84–3.47 Å
Volume 80.6 Å³ per formula unit, formation energy -0.889 eV/atom

TbPtSn
Space group P-62m (No. 189), 9 atoms in the conventional cell
Cell: a = 7.428 Å, c = 3.981 Å
Tb ×3 at 0.4053 0.4053 0.5000; neighbours 5 Pt at 3.01 Å, 6 Sn at 3.19–3.31 Å, 6 Tb at 3.91–3.98 Å
Sn ×3 at 0.7411 0.7411 0.0000; neighbours 4 Pt at 2.77–2.79 Å, 6 Tb at 3.19–3.31 Å, 2 Sn at 3.33 Å
Pt ×2 at 0.6667 0.3333 0.0000; neighbours 3 Sn at 2.79 Å, 6 Tb at 3.01 Å
Pt ×1 at 0.0000 0.0000 0.5000; neighbours 6 Sn at 2.77 Å, 3 Tb at 3.01 Å
Volume 63.4 Å³ per formula unit, formation energy -1.185 eV/atom

TiPtSn
Space group F-43m (No. 216), 12 atoms in the conventional cell
Cell: a = 6.153 Å
Ti ×4 at 0.7500 0.7500 0.7500; neighbours 4 Pt at 2.66 Å, 6 Sn at 3.08 Å
Sn ×4 at 0.7500 0.2500 0.7500; neighbours 4 Pt at 2.66 Å, 6 Ti at 3.08 Å
Pt ×4 at 0.0000 0.0000 0.0000; neighbours 4 Ti at 2.66 Å, 4 Sn at 2.66 Å
Volume 58.2 Å³ per formula unit, formation energy -0.872 eV/atom

TmPtSn
Space group P-62m (No. 189), 9 atoms in the conventional cell
Cell: a = 7.389 Å, c = 3.912 Å
Tm ×3 at 0.0000 0.4029 0.5000; neighbours 5 Pt at 2.98 Å, 6 Sn at 3.16–3.27 Å, 6 Tm at 3.90 Å
Sn ×3 at 0.0000 0.7383 0.0000; neighbours 4 Pt at 2.75–2.77 Å, 6 Tm at 3.16–3.27 Å, 2 Sn at 3.35 Å
Pt ×2 at 0.3333 0.6667 0.0000; neighbours 3 Sn at 2.77 Å, 6 Tm at 2.98 Å
Pt ×1 at 0.0000 0.0000 0.5000; neighbours 6 Sn at 2.75 Å, 3 Tm at 2.98 Å
Volume 61.7 Å³ per formula unit, formation energy -1.185 eV/atom

UPtSn
Space group F-43m (No. 216), 12 atoms in the conventional cell
Cell: a = 6.596 Å
U ×4 at 0.7500 0.2500 0.2500; neighbours 4 Pt at 2.86 Å, 6 Sn at 3.30 Å, 12 U at 4.66 Å
Sn ×4 at 0.7500 0.7500 0.2500; neighbours 4 Pt at 2.86 Å, 6 U at 3.30 Å
Pt ×4 at 0.0000 0.0000 0.0000; neighbours 4 U at 2.86 Å, 4 Sn at 2.86 Å
Volume 71.8 Å³ per formula unit, formation energy -0.731 eV/atom

U2Pt2Sn
Space group P4_2/mnm (No. 136), 20 atoms in the conventional cell
Cell: a = 7.633 Å, c = 7.412 Å
U ×4 at 0.6878 0.3122 0.5000; neighbours 6 Pt at 2.87–2.95 Å, 4 Sn at 3.34 Å, 7 U at 3.72–4.25 Å
U ×4 at 0.8457 0.8457 0.5000; neighbours 6 Pt at 2.83–3.02 Å, 7 U at 3.33–4.25 Å, 4 Sn at 3.43 Å
Sn ×4 at 0.5000 0.0000 0.2500; neighbours 4 Pt at 3.00 Å, 8 U at 3.34–3.43 Å
Pt ×8 at 0.8695 0.1305 0.2178; neighbours 2 Pt at 2.82–3.23 Å, 6 U at 2.83–3.02 Å, 2 Sn at 3.00 Å
Volume 107.9 Å³ per formula unit, formation energy -0.750 eV/atom

UPtSn
Space group P-62m (No. 189), 9 atoms in the conventional cell
Cell: a = 7.396 Å, c = 4.115 Å
U ×3 at 0.0000 0.4106 0.0000; neighbours 5 Pt at 3.04 Å, 6 Sn at 3.22–3.36 Å, 6 U at 3.87–4.12 Å
Sn ×3 at 0.0000 0.7449 0.5000; neighbours 4 Pt at 2.79 Å, 6 U at 3.22–3.36 Å, 2 Sn at 3.27 Å
Pt ×2 at 0.3333 0.6667 0.5000; neighbours 3 Sn at 2.80 Å, 6 U at 3.04 Å
Pt ×1 at 0.0000 0.0000 0.0000; neighbours 6 Sn at 2.79 Å, 3 U at 3.04 Å
Volume 65.0 Å³ per formula unit, formation energy -0.728 eV/atom